## Median bond lengths in relaxed crystals (calculated)

| bond | neighbours | average length, median (Å) | average length, middle 80% (Å) | crystals | example |
| --- | --- | --- | --- | --- | --- |
| Ni–O | 6 | 2.04 | 1.89–2.10 | 2416 | Ca2Ni3O8 |
| Pd–O | 6 | 2.03 | 2.00–2.19 | 41 | PdAuO2 |
| Pt–O | 6 | 2.02 | 1.99–2.05 | 164 | K5PtV9H20O37 |

* * *

## Mixtures of solids and their lowest-energy products at 0 K

3 NiO + 2 Sm = 3 Ni + Sm2O3   -1106 ± 15 kJ/mol
ScCl3 + PbCl2: no products of lower energy found
US3 + 6 Rb = U + 3 Rb2S   -503 ± 80 kJ/mol
Pr2Se3 + 2 Na = Na2Se + 2 PrSe   -132 ± 30 kJ/mol
NaF + Th: no products of lower energy found
WSe2 + Hf = W + HfSe2   -261 ± 15 kJ/mol
3 Ag2S + 2 Y = 6 Ag + Y2S3   -1086 ± 40 kJ/mol
3 AsF5 + 5 In = 3 As + 5 InF3   -1476 ± 40 kJ/mol
PdCl2 + AsCl3: no products of lower energy found
ErF3 + MoF6: no products of lower energy found

* * *

## Isostructural NiL2O4, L = La, Pr, Nd, Eu and Gd, I4/mmm (No. 139) (±0.03 eV per atom)

compound	a (Å)	c (Å)	L–O distance (Å)	formation energy (eV per formula unit)
NiLa2O4	3.856	12.498	2.34	-21.05
NiPr2O4	3.822	12.213	2.26	-20.82
NiNd2O4	3.807	12.135	2.25	-20.80
NiEu2O4	3.757	12.016	2.22	-18.91
NiGd2O4	3.764	11.916	2.20	-20.63

* * *

## Mixtures of solids and their lowest-energy products at 0 K

NiO + Bi2O3: no products of lower energy found

RhBr3 + TlBr3: no products of lower energy found

* * *

## Crystal structures of Ni2O3 (±0.8 kcal/mol)

A) Cc, 66.5 Å³ per formula unit, relative energy 21.8 kcal/mol
   Ni: 4 O at 1.77–1.87 Å
   Ni: 4 O at 1.78–1.87 Å
   O: 3 Ni at 1.85–1.87 Å
   O: 3 Ni at 1.86 Å
   O: 2 Ni at 1.77 Å
B) Cmcm, 47.9 Å³ per formula unit, relative energy 0.0 kcal/mol
   Ni: 6 O at 1.92–2.06 Å
   Ni: 6 O at 1.81–2.13 Å
   O: 6 Ni at 2.04–2.13 Å
   O: 3 Ni at 1.85–1.92 Å
   O: 5 Ni at 1.97–2.06 Å
   O: 2 Ni at 1.81 Å

* * *

## Mixtures of solids and their lowest-energy products at 0 K

NiO + Tl2O: no products of lower energy found

Ho2O3 + Hf: no products of lower energy found

Lu2Se3 + Re: no products of lower energy found

* * *

3 NiO + 2 Sc -> 3 Ni + Sc2O3
Formation energies (eV): NiO -2.46; Sc 0.00; Ni 0.00; Sc2O3 -19.93.
ΔE = 3×(0.00) + 1×(-19.93) − 3×(-2.46) − 2×(0.00) = -12.55 ± 0.16 eV

Li2Te + La: no products of lower energy found

Tm2O3 + Gd: no products of lower energy found

2 TiSe2 + Ni -> NiTi2Se4
Formation energies (eV): TiSe2 -3.686; Ni 0.000; NiTi2Se4 -7.681.
ΔE = 1×(-7.681) − 2×(-3.686) − 1×(0.000) ≈ -0.31 ± 0.3 eV

FeCl2 + TmCl3: no products of lower energy found

2 HgTe + Mo -> 2 Hg + MoTe2
Formation energies (eV): HgTe -0.406; Mo 0.000; Hg 0.000; MoTe2 -1.023.
ΔE = 2×(0.000) + 1×(-1.023) − 2×(-0.406) − 1×(0.000) ≈ -0.21 ± 0.19 eV

EuS + MnS: no products of lower energy found

NbI5 + EuI2: no products of lower energy found

BaO + Tm2O3 -> BaTm2O4
Formation energies (eV): BaO -5.73; Tm2O3 -19.70; BaTm2O4 -25.76.
ΔE = 1×(-25.76) − 1×(-5.73) − 1×(-19.70) = -0.33 ± 0.12 eV

2 Sc2O3 + 3 Li -> Sc + 3 LiScO2
Formation energies (eV): Sc2O3 -19.93; Li 0.00; Sc 0.00; LiScO2 -13.45.
ΔE = 1×(0.00) + 3×(-13.45) − 2×(-19.93) − 3×(0.00) = -0.49 ± 0.3 eV

* * *

## Average Li voltages between lowest structures, 0 K (±0.13 V)

composition without Li  step                      Li per unit of it  voltage against Li metal (V)
Ni3MnO8                 Li2Ni3MnO8 to Li4Ni3MnO8  2 to 4             3.42
Ni3NbO8                 Li2Ni3NbO8 to Li4Ni3NbO8  2 to 4             3.33
Ni3O4                   Ni3O4 to LiNi3O4          0 to 1             3.44

* * *

## Mixtures of solids and their lowest-energy products at 0 K

NiO + Mn → Ni + MnO   -1.62 ± 0.06 eV
RuTe2 + 2 Be → Ru + 2 BeTe   -0.92 ± 0.19 eV

* * *

## Numbers of O neighbours of Ni, 6749 sites with O alone

- 4: share 7%
- 5: share 6%
- 6: share 85%
- other: share 1%